Relaxed crystal structures (calculated, ±1.5 kcal/mol per atom)

### Np2Te3
Space group I-42d (No. 122), 80 atoms in the conventional cell
Cell: a = 9.305 Å, c = 28.119 Å
Np ×16 at 0.7558 0.6283 0.0404; neighbours 8 Te at 3.12–3.37 Å, 7 Np at 4.29–4.46 Å
Np ×8 at 0.5000 0.0000 0.0823; neighbours 8 Te at 3.12–3.32 Å, 8 Np at 4.30–4.46 Å
Np ×8 at 0.8801 0.2500 0.1250; neighbours 8 Te at 3.13–3.36 Å, 6 Np at 4.29–4.40 Å
Te ×16 at 0.4262 0.6734 0.0673; neighbours 6 Np at 3.14–3.37 Å
Te ×16 at 0.1784 0.0746 0.1024; neighbours 5 Np at 3.12–3.33 Å
Te ×16 at 0.9209 0.1776 0.2342; neighbours 5 Np at 3.12–3.31 Å
Volume 152.2 Å³ per formula unit, formation energy -147 kcal/mol

---

### ThNp3
Space group I4/mmm (No. 139), 8 atoms in the conventional cell
Cell: a = 4.713 Å, c = 9.396 Å
Th ×2 at 0.0000 0.0000 0.0000; neighbours 14 Np at 3.33–4.70 Å, 4 Th at 4.71 Å
Np ×4 at 0.5000 0.0000 0.7500; neighbours 14 Np at 3.33–4.71 Å, 4 Th at 3.33 Å
Np ×2 at 0.0000 0.0000 0.5000; neighbours 12 Np at 3.33–4.71 Å, 6 Th at 3.33–4.70 Å
Volume 104.3 Å³ per formula unit, formation energy 29 kcal/mol

---

### NpTi3
Space group Pm-3m (No. 221), 4 atoms in the conventional cell
Cell: a = 4.219 Å
Np ×1 at 0.5000 0.5000 0.5000; neighbours 12 Ti at 2.98 Å, 6 Np at 4.22 Å
Ti ×3 at 0.5000 0.0000 0.0000; neighbours 4 Np at 2.98 Å, 8 Ti at 2.98 Å
Volume 75.1 Å³ per formula unit, formation energy 16 kcal/mol

---

### Tm3Np
Space group Pm-3m (No. 221), 4 atoms in the conventional cell
Cell: a = 4.858 Å
Tm ×3 at 0.0000 0.5000 0.5000; neighbours 8 Tm at 3.43 Å, 4 Np at 3.43 Å
Np ×1 at 0.0000 0.0000 0.0000; neighbours 12 Tm at 3.43 Å
Volume 114.6 Å³ per formula unit, formation energy 15 kcal/mol

---

### Tm3Np
Space group I4/mmm (No. 139), 8 atoms in the conventional cell
Cell: a = 4.866 Å, c = 9.681 Å
Tm ×4 at 0.0000 0.5000 0.7500; neighbours 4 Np at 3.43 Å, 8 Tm at 3.43 Å
Tm ×2 at 0.5000 0.5000 0.0000; neighbours 8 Tm at 3.43 Å, 4 Np at 3.44 Å
Np ×2 at 0.5000 0.5000 0.5000; neighbours 12 Tm at 3.43 Å
Volume 114.6 Å³ per formula unit, formation energy 14 kcal/mol

---

### TmNp3
Space group Pm-3m (No. 221), 4 atoms in the conventional cell
Cell: a = 4.644 Å
Tm ×1 at 0.0000 0.0000 0.0000; neighbours 12 Np at 3.28 Å, 6 Tm at 4.64 Å
Np ×3 at 0.0000 0.5000 0.5000; neighbours 14 Np at 3.28–4.64 Å, 4 Tm at 3.28 Å
Volume 100.1 Å³ per formula unit, formation energy 28 kcal/mol